Relaxed crystal structures (computed, ±0.05 eV/atom)

ErIr4B4
Space group P4_2/nmc (No. 137), 18 atoms in the conventional cell, origin choice 2
Cell: a = 5.351 Å, c = 7.385 Å
Er ×2 at 0.2500 0.7500 0.7500; neighbours 12 Ir at 2.95–3.18 Å, 12 B at 3.05–3.10 Å
B ×8 at 0.0768 0.2500 0.9033; neighbours 1 B at 1.85 Å, 5 Ir at 2.20–2.23 Å, 3 Er at 3.05–3.10 Å
Ir ×8 at 0.5009 0.2500 0.6060; neighbours 5 B at 2.20–2.23 Å, 6 Ir at 2.67–3.10 Å, 3 Er at 2.95–3.18 Å
Volume 105.7 Å³ per formula unit, formation energy -0.464 eV/atom

ErIr2Rh2B4
Space group P4_2mc (No. 105), 18 atoms in the conventional cell
Cell: a = 5.317 Å, c = 7.373 Å
Er ×2 at 0.0000 0.5000 0.2470; neighbours 6 Rh at 2.92–3.17 Å, 6 Ir at 2.95–3.16 Å, 12 B at 3.01–3.14 Å
B ×4 at 0.8270 0.0000 0.4019; neighbours 1 B at 1.84 Å, 2 Rh at 2.19 Å, 3 Ir at 2.21–2.23 Å, 3 Er at 3.04–3.08 Å
B ×4 at 0.6704 0.5000 0.6007; neighbours 1 B at 1.81 Å, 2 Ir at 2.19 Å, 3 Rh at 2.21 Å, 3 Er at 3.01–3.14 Å
Ir ×4 at 0.2518 0.0000 0.1043; neighbours 5 B at 2.19–2.23 Å, 2 Ir at 2.64–2.68 Å, 4 Rh at 2.84–3.08 Å, 3 Er at 2.95–3.16 Å
Rh ×4 at 0.2496 0.5000 0.8947; neighbours 5 B at 2.19–2.21 Å, 2 Rh at 2.65 Å, 4 Ir at 2.84–3.08 Å, 3 Er at 2.92–3.17 Å
Volume 104.2 Å³ per formula unit, formation energy -0.535 eV/atom

Li6ErB3O9
Space group P2_1/c (No. 14), 76 atoms in the conventional cell
Cell: a = 7.127 Å, b = 16.256 Å, c = 6.594 Å, β = 105.31 °
Li ×4 at 0.3058 0.0348 0.4434; neighbours 5 O at 1.91–2.37 Å
Li ×4 at 0.8638 0.4476 0.4174; neighbours 4 O at 1.88–2.22 Å
Li ×4 at 0.4539 0.5299 0.3294; neighbours 4 O at 1.88–2.08 Å
Li ×4 at 0.7153 0.2939 0.3652; neighbours 5 O at 1.92–2.28 Å
Li ×4 at 0.4391 0.2051 0.4536; neighbours 5 O at 1.96–2.13 Å
Li ×4 at 0.9291 0.0038 0.3239; neighbours 4 O at 1.83–1.93 Å
Er ×4 at 0.0804 0.3104 0.1522; neighbours 8 O at 2.27–2.50 Å
B ×4 at 0.7138 0.1211 0.4995; neighbours 3 O at 1.36–1.39 Å
B ×4 at 0.4403 0.3848 0.3105; neighbours 3 O at 1.37–1.38 Å
B ×4 at 0.0850 0.1355 0.1615; neighbours 3 O at 1.35–1.38 Å
O ×4 at 0.0885 0.0526 0.1763; neighbours 1 B at 1.35 Å, 4 Li at 1.86–2.04 Å
O ×4 at 0.4218 0.3015 0.2703; neighbours 1 B at 1.38 Å, 3 Li at 1.96–2.13 Å, 1 Er at 2.36 Å
O ×4 at 0.1477 0.1858 0.3347; neighbours 1 B at 1.38 Å, 1 Li at 2.04 Å, 2 Er at 2.27–2.34 Å
O ×4 at 0.2758 0.4316 0.2281; neighbours 1 B at 1.38 Å, 3 Li at 1.83–2.04 Å, 1 Er at 2.39 Å
O ×4 at 0.4649 0.5884 0.0867; neighbours 1 B at 1.36 Å, 4 Li at 1.88–2.37 Å
O ×4 at 0.6076 0.4217 0.4238; neighbours 1 B at 1.37 Å, 4 Li at 1.88–2.28 Å
O ×4 at 0.1187 0.5742 0.9602; neighbours 1 B at 1.38 Å, 3 Li at 1.90–2.24 Å, 1 Er at 2.35 Å
O ×4 at 0.0081 0.3258 0.4705; neighbours 1 B at 1.38 Å, 2 Li at 2.08–2.22 Å, 2 Er at 2.30–2.50 Å
O ×4 at 0.2592 0.7970 0.4422; neighbours 1 B at 1.39 Å, 3 Li at 1.92–2.08 Å, 1 Er at 2.34 Å
Volume 184.2 Å³ per formula unit, formation energy -2.777 eV/atom